Crystal structures (calculated, ±0.05 eV per atom)

### AgGaP2Se6
Space group P-31c (No. 163), 20 atoms in the conventional cell
Cell: a = 6.346 Å, c = 13.233 Å
Ga ×2; neighbours 6 Se at 2.61 Å
Ag ×2; neighbours 6 Se at 2.84 Å
P ×4; neighbours 3 Se at 2.19 Å, 1 P at 2.22 Å
Se ×12; neighbours 1 P at 2.19 Å, 1 Ga at 2.61 Å, 1 Ag at 2.84 Å
Volume 230.8 Å³ per formula unit, formation energy -2.90 eV per formula unit

---

### Pm2AgGa
Space group Fm-3m (No. 225), 16 atoms in the conventional cell
Cell: a = 7.307 Å
Pm ×8; neighbours 4 Ag at 3.16 Å, 4 Ga at 3.16 Å, 6 Pm at 3.65 Å
Ga ×4; neighbours 8 Pm at 3.16 Å
Ag ×4; neighbours 8 Pm at 3.16 Å
Volume 97.5 Å³ per formula unit, formation energy -1.84 eV per formula unit

Crystal structure

### Pr2AgGa
Space group Fm-3m (No. 225), 16 atoms in the conventional cell
Cell: a = 7.391 Å
Pr ×8 at 0.7500 0.2500 0.2500
Ga ×4 at 0.0000 0.5000 0.0000
Ag ×4 at 0.5000 0.0000 0.5000
Volume 101.0 Å³ per formula unit, formation energy -1.77 eV per formula unit
Same arrangement of atoms: MgHo2Ga, LiMg2In, Ce2AgPb, Tm2CuGa